ZrTi2Ni9 polymorphs (calculated, machine-learned potential, ±8 kJ/mol)

1) R-3m, 144.9 Å³ per formula unit, energy above the lowest 0.9 kJ/mol
   Zr: 12 Ni at 2.58–2.63 Å, 8 Ti at 3.68–4.14 Å
   Ti: 12 Ni at 2.55–2.62 Å, 3 Ti at 3.58 Å, 4 Zr at 3.68–4.14 Å
   Ni: 8 Ni at 2.57 Å, 2 Zr at 2.58 Å, 2 Ti at 2.62 Å
   Ni: 8 Ni at 2.46–2.69 Å, 3 Ti at 2.55–2.58 Å, 1 Zr at 2.63 Å

2) R3m, 144.8 Å³ per formula unit, energy above the lowest 0.0 kJ/mol
   Zr: 12 Ni at 2.58–2.66 Å, 7 Ti at 3.57–4.15 Å
   Ti: 12 Ni at 2.55–2.60 Å, 3 Zr at 3.57 Å, 3 Ti at 3.70 Å
   Ti: 12 Ni at 2.58 Å, 4 Zr at 3.67–4.15 Å, 3 Ti at 3.70 Å
   Ni: 8 Ni at 2.49–2.63 Å, 3 Ti at 2.58–2.60 Å, 1 Zr at 2.66 Å
   Ni: 8 Ni at 2.46–2.70 Å, 3 Ti at 2.58 Å, 1 Zr at 2.62 Å
   Ni: 8 Ni at 2.48–2.68 Å, 2 Ti at 2.55–2.59 Å, 2 Zr at 2.58 Å